# Relaxed crystal structures (calculated, ±1.2 kcal/mol per atom)

### MnIrN2
Space group Pna2_1 (No. 33), 16 atoms in the conventional cell
Cell: a = 5.089 Å, b = 6.453 Å, c = 5.231 Å
Mn ×4 at 0.1281 0.8495 0.0473; neighbours 4 N at 1.88–1.95 Å, 2 Ir at 2.67 Å
Ir ×4 at 0.0627 0.3381 0.9627; neighbours 4 N at 1.95–2.09 Å, 2 Mn at 2.67 Å
N ×4 at 0.0768 0.9390 0.3990; neighbours 2 Mn at 1.88–1.95 Å, 2 Ir at 1.95–1.98 Å
N ×4 at 0.0530 0.3643 0.3609; neighbours 2 Mn at 1.90–1.92 Å, 2 Ir at 2.08 Å
Volume 42.9 Å³ per formula unit, formation energy 33 kcal/mol

### Mn4IrN4
Space group P-1 (No. 2), 18 atoms in the conventional cell
Cell: a = 5.588 Å, b = 5.657 Å, c = 7.505 Å, α = 69.96 °, β = 79.64 °, γ = 60.50 °
Mn ×2 at 0.7199 0.6735 0.7928; neighbours 4 N at 1.94–1.99 Å, 1 Mn at 2.79 Å
Mn ×2 at 0.7431 0.0007 0.0010; neighbours 4 N at 1.93–1.96 Å, 2 Ir at 2.70 Å, 2 Mn at 2.72–2.82 Å
Mn ×2 at 0.7585 0.7804 0.4000; neighbours 5 N at 1.99–2.72 Å, 3 Mn at 2.79 Å
Mn ×2 at 0.2665 0.7686 0.3965; neighbours 4 N at 2.01–2.14 Å, 3 Mn at 2.79–2.82 Å
Ir ×2 at 0.8212 0.2604 0.2105; neighbours 3 N at 1.95–2.06 Å, 2 Mn at 2.70 Å
N ×2 at 0.9761 0.3466 0.3960; neighbours 4 Mn at 1.99–2.15 Å, 1 Ir at 2.06 Å
N ×2 at 0.8766 0.2760 0.9438; neighbours 3 Mn at 1.93 Å, 1 Ir at 1.95 Å
N ×2 at 0.4863 0.9284 0.1998; neighbours 5 Mn at 1.96–2.01 Å
N ×2 at 0.5141 0.6620 0.6134; neighbours 5 Mn at 1.96–2.72 Å, 1 Ir at 2.04 Å
Volume 97.0 Å³ per formula unit, formation energy -5 kcal/mol

### MnIrSb
Space group F-43m (No. 216), 12 atoms in the conventional cell
Cell: a = 6.093 Å
Mn ×4 at 0.7500 0.2500 0.2500; neighbours 4 Ir at 2.64 Å, 6 Sb at 3.05 Å
Sb ×4 at 0.2500 0.7500 0.7500; neighbours 4 Ir at 2.64 Å, 6 Mn at 3.05 Å
Ir ×4 at 0.5000 0.0000 0.0000; neighbours 4 Mn at 2.64 Å, 4 Sb at 2.64 Å
Volume 56.6 Å³ per formula unit, formation energy -21 kcal/mol

* * *

# Relaxed crystal structures (±0.05 eV/atom)

### Mo6RuIr
Space group Pm-3 (No. 200), 8 atoms in the conventional cell
Cell: a = 4.950 Å
Mo ×6 at 0.5000 0.0000 0.2509; neighbours 10 Mo at 2.47–3.03 Å, 2 Ru at 2.77 Å, 2 Ir at 2.77 Å
Ir ×1 at 0.0000 0.0000 0.0000; neighbours 12 Mo at 2.77 Å
Ru ×1 at 0.5000 0.5000 0.5000; neighbours 12 Mo at 2.77 Å
Volume 121.3 Å³ per formula unit, formation energy −0.018 eV/atom
Same arrangement of atoms: V6OsGe, V6GaGe, V6AlSb, V6FeNi

### V2MoIr
Space group Imm2 (No. 44), 8 atoms in the conventional cell
Cell: a = 3.035 Å, b = 4.280 Å, c = 8.605 Å
V ×2 at 0.5000 0.0000 0.1227; neighbours 6 V at 2.56–3.10 Å, 4 Mo at 2.59–3.07 Å, 4 Ir at 2.62 Å
V ×2 at 0.0000 0.0000 0.8829; neighbours 6 V at 2.56–3.10 Å, 4 Mo at 2.63 Å, 4 Ir at 2.67–3.00 Å
Mo ×2 at 0.5000 0.5000 0.8667; neighbours 8 V at 2.59–3.07 Å, 4 Ir at 2.71–2.97 Å, 2 Mo at 3.04 Å
Ir ×2 at 0.0000 0.5000 0.1277; neighbours 8 V at 2.62–3.00 Å, 4 Mo at 2.71–2.97 Å, 2 Ir at 3.04 Å
Volume 55.9 Å³ per formula unit, formation energy −0.301 eV/atom

### IrN2
Space group Pmmm (No. 47), 3 atoms in the conventional cell
Cell: a = 2.741 Å, b = 3.178 Å, c = 3.723 Å
Ir ×1 at 0.0000 0.0000 0.0000; neighbours 4 N at 2.02 Å
N ×2 at 0.0000 0.5000 0.3336; neighbours 1 N at 1.24 Å, 2 Ir at 2.02 Å
Volume 32.4 Å³ per formula unit, formation energy 0.613 eV/atom

### IrN2
Space group P2_1/c (No. 14), 12 atoms in the conventional cell
Cell: a = 4.819 Å, b = 4.878 Å, c = 4.861 Å, β = 107.84 °
Ir ×4 at 0.7332 0.5001 0.2200; neighbours 6 N at 2.03–2.10 Å, 1 Ir at 2.58 Å
N ×4 at 0.8248 0.9122 0.1570; neighbours 1 N at 1.43 Å, 3 Ir at 2.07–2.10 Å
N ×4 at 0.6850 0.4021 0.8001; neighbours 1 N at 1.43 Å, 3 Ir at 2.03–2.04 Å
Volume 27.2 Å³ per formula unit, formation energy 0.508 eV/atom

### IrN
Space group P6_3/mmc (No. 194), 4 atoms in the conventional cell
Cell: a = 3.050 Å, c = 5.158 Å
Ir ×2 at 0.0000 0.0000 0.0000; neighbours 6 N at 2.18 Å, 2 Ir at 2.58 Å
N ×2 at 0.6667 0.3333 0.7500; neighbours 6 Ir at 2.18 Å
Volume 20.8 Å³ per formula unit, formation energy 1.255 eV/atom
Same arrangement of atoms: MnTe, AlAs

### IrN
Space group F-43m (No. 216), 8 atoms in the conventional cell
Cell: a = 4.598 Å
Ir ×4 at 0.0000 0.0000 0.0000; neighbours 4 N at 1.99 Å
N ×4 at 0.2500 0.2500 0.2500; neighbours 4 Ir at 1.99 Å
Volume 24.3 Å³ per formula unit, formation energy 1.001 eV/atom
Same arrangement of atoms: GaBi, InN, ZnS, InSb